SbF3 with fluorides of the alkali metals (calculated, from a machine-learned potential, ±0.06 eV)

{"element": "Na", "reaction": "2 NaF + SbF3 = Na2SbF5", "reaction energy per formula unit formed (eV)": "-0.37"}
{"element": "K", "reaction": "2 KF + SbF3 = K2SbF5", "reaction energy per formula unit formed (eV)": "-0.89"}
{"element": "Rb", "reaction": "2 RbF + SbF3 = Rb2SbF5", "reaction energy per formula unit formed (eV)": "-0.79"}
{"element": "Cs", "reaction": "2 CsF + SbF3 = Cs2SbF5", "reaction energy per formula unit formed (eV)": "-1.29"}

SiSe2 with selenides of the alkali metals (±0.3 eV)

- Na: reaction Na2Se + 2 SiSe2 ⟶ Na2Si2Se5, energy per formula unit of product -0.86 eV
- Rb: reaction Rb2Se + 2 SiSe2 ⟶ Rb2Si2Se5, energy per formula unit of product -1.89 eV
- Cs: reaction Cs2Se + 2 SiSe2 ⟶ Cs2Si2Se5, energy per formula unit of product -2.08 eV

SiF4 with fluorides of the alkali metals (±0.07 eV)

- Li: reaction 2 LiF + SiF4 ⟶ Li2SiF6, energy per formula unit of product -0.82 eV, change in volume -20.8 %
- Na: reaction 2 NaF + SiF4 ⟶ Na2SiF6, energy per formula unit of product -1.40 eV, change in volume -10.5 %
- K: reaction 2 KF + SiF4 ⟶ K2SiF6, energy per formula unit of product -2.08 eV, change in volume -19.2 %
- Rb: reaction 2 RbF + SiF4 ⟶ Rb2SiF6, energy per formula unit of product -2.33 eV, change in volume -11.9 %
- Cs: reaction 2 CsF + SiF4 ⟶ Cs2SiF6, energy per formula unit of product -2.48 eV, change in volume -6.9 %

SnBr4 with bromides of the alkali metals

| element | reaction | energy per formula unit of product (eV) |
| --- | --- | --- |
| K | 2 KBr + SnBr4 = K2SnBr6 | -0.40 |
| Rb | 2 RbBr + SnBr4 = Rb2SnBr6 | -0.70 |
| Cs | 2 CsBr + SnBr4 = Cs2SnBr6 | -1.01 |